Relaxed crystal structures (calculated, machine-learned potential, ±1.2 kcal/mol per atom)

CdSbS2Cl
Space group Pnma (No. 62), 20 atoms in the conventional cell
Cell: a = 9.545 Å, b = 3.882 Å, c = 12.361 Å
Cd ×4 at 0.0020 0.7500 0.7693; neighbours 2 Cl at 2.58 Å, 4 S at 2.59–2.80 Å
Sb ×4 at 0.8128 0.7500 0.4678; neighbours 3 S at 2.47–2.61 Å
S ×4 at 0.2431 0.7500 0.6670; neighbours 2 Cd at 2.59–2.63 Å, 2 Sb at 2.61 Å
S ×4 at 0.0499 0.7500 0.3886; neighbours 1 Sb at 2.47 Å, 2 Cd at 2.80 Å
Cl ×4 at 0.0742 0.2500 0.8952; neighbours 2 Cd at 2.58 Å
Volume 114.5 Å³ per formula unit, formation energy −85 kcal/mol

CdCoCr4S8
Space group F-43m (No. 216), 56 atoms in the conventional cell
Cell: a = 10.065 Å
Cr ×16 at 0.6258 0.8742 0.3742; neighbours 6 S at 2.38–2.42 Å
Cd ×4 at 0.2500 0.2500 0.7500; neighbours 4 S at 2.44 Å
Co ×4 at 0.0000 0.5000 0.0000; neighbours 4 S at 2.33 Å
S ×16 at 0.3900 0.1100 0.6100; neighbours 3 Cr at 2.38 Å, 1 Cd at 2.44 Å
S ×16 at 0.8664 0.6336 0.1336; neighbours 1 Co at 2.33 Å, 3 Cr at 2.42 Å
Volume 254.9 Å³ per formula unit, formation energy −279 kcal/mol

CdCoF5
Space group P-1 (No. 2), 14 atoms in the conventional cell
Cell: a = 5.444 Å, b = 5.455 Å, c = 7.482 Å, α = 69.84 °, β = 69.83 °, γ = 71.79 °
Cd ×2 at 0.4547 0.5452 0.2498; neighbours 7 F at 2.19–2.37 Å
Co ×1 at 0.0000 0.0000 0.5000; neighbours 6 F at 1.82–1.95 Å
Co ×1 at 0.0000 0.0000 0.0000; neighbours 6 F at 1.82–1.95 Å
F ×2 at 0.2552 0.1976 0.8824; neighbours 1 Co at 1.82 Å, 1 Cd at 2.19 Å
F ×2 at 0.7998 0.7474 0.6212; neighbours 1 Co at 1.82 Å, 1 Cd at 2.19 Å
F ×2 at 0.3176 0.7180 0.5284; neighbours 1 Co at 1.94 Å, 2 Cd at 2.24–2.37 Å
F ×2 at 0.7193 0.3181 0.0281; neighbours 1 Co at 1.94 Å, 2 Cd at 2.24–2.37 Å
F ×2 at 0.0843 0.9113 0.2511; neighbours 2 Co at 1.95 Å, 1 Cd at 2.35 Å
Volume 95.5 Å³ per formula unit, formation energy −357 kcal/mol

Mg6CoCd
Space group Amm2 (No. 38), 16 atoms in the conventional cell
Cell: a = 4.824 Å, b = 6.200 Å, c = 10.556 Å
Mg ×4 at 0.5000 0.2520 0.0850; neighbours 8 Mg at 3.00–3.13 Å, 2 Co at 3.02–3.10 Å, 2 Cd at 3.06 Å
Mg ×4 at 0.0000 0.2381 0.9113; neighbours 8 Mg at 2.91–3.25 Å, 2 Co at 2.95 Å, 2 Cd at 3.02 Å
Mg ×2 at 0.0000 0.5000 0.1738; neighbours 10 Mg at 2.91–3.21 Å, 2 Co at 2.93 Å
Mg ×2 at 0.0000 0.5000 0.6673; neighbours 2 Cd at 2.99 Å, 10 Mg at 3.00–3.10 Å
Cd ×2 at 0.5000 0.5000 0.8344; neighbours 10 Mg at 2.99–3.06 Å, 2 Co at 3.10 Å
Co ×2 at 0.5000 0.5000 0.3310; neighbours 10 Mg at 2.93–3.10 Å, 2 Cd at 3.10 Å
Volume 157.9 Å³ per formula unit, formation energy 16 kcal/mol

Mg14CoCd
Space group P-6m2 (No. 187), 16 atoms in the conventional cell
Cell: a = 6.242 Å, c = 9.996 Å
Mg ×3 at 0.6629 0.8315 0.0000; neighbours 10 Mg at 3.02–3.16 Å, 2 Co at 3.12 Å
Mg ×3 at 0.6683 0.8341 0.5000; neighbours 10 Mg at 3.07–3.18 Å, 2 Cd at 3.12 Å
Mg ×6 at 0.8279 0.1721 0.2394; neighbours 1 Co at 2.96 Å, 10 Mg at 3.02–3.22 Å, 1 Cd at 3.13 Å
Mg ×2 at 0.3333 0.6667 0.2518; neighbours 12 Mg at 3.07–3.12 Å
Cd ×1 at 0.6667 0.3333 0.5000; neighbours 12 Mg at 3.12 Å
Co ×1 at 0.6667 0.3333 0.0000; neighbours 12 Mg at 2.96–3.12 Å
Volume 337.3 Å³ per formula unit, formation energy 16 kcal/mol

Mg6CoCd
Space group Amm2 (No. 38), 16 atoms in the conventional cell
Cell: a = 4.878 Å, b = 6.177 Å, c = 10.490 Å
Mg ×4 at 0.5000 0.2527 0.0875; neighbours 2 Co at 2.98–3.11 Å, 2 Cd at 3.00 Å, 8 Mg at 3.00–3.12 Å
Mg ×2 at 0.5000 0.5000 0.8362; neighbours 10 Mg at 3.03–3.05 Å, 2 Co at 3.09 Å
Mg ×4 at 0.0000 0.2360 0.9066; neighbours 2 Cd at 2.91–3.18 Å, 2 Co at 2.91 Å, 8 Mg at 2.91–3.26 Å
Mg ×2 at 0.0000 0.5000 0.6634; neighbours 10 Mg at 3.00–3.06 Å, 2 Cd at 3.09 Å
Cd ×2 at 0.0000 0.5000 0.1667; neighbours 10 Mg at 2.91–3.18 Å, 2 Co at 3.08 Å
Co ×2 at 0.5000 0.5000 0.3455; neighbours 10 Mg at 2.91–3.11 Å, 2 Cd at 3.08 Å
Volume 158.0 Å³ per formula unit, formation energy 16 kcal/mol

* * *

Relaxed crystal structure

Ag2ZnCd
Space group P4/mmm (No. 123), 4 atoms in the conventional cell
Cell: a = 3.125 Å, c = 6.861 Å
Zn ×1 at 0.0000 0.0000 0.5000; neighbours 8 Ag at 2.70 Å
Cd ×1 at 0.0000 0.0000 0.0000; neighbours 8 Ag at 2.90 Å, 4 Cd at 3.12 Å
Ag ×2 at 0.5000 0.5000 0.7263; neighbours 4 Zn at 2.70 Å, 4 Cd at 2.90 Å, 5 Ag at 3.11–3.12 Å
Volume 67.0 Å³ per formula unit, formation energy −8 kcal/mol